## Crystal structures (computed, machine-learned potential, ±0.7 kcal/mol per atom)

ZnNiTcO4
Space group Cm (No. 8), 28 atoms in the conventional cell
Cell: a = 10.615 Å, b = 5.635 Å, c = 5.961 Å, β = 123.21 °
Zn ×2; neighbours 6 O at 2.04–2.28 Å
Zn ×2; neighbours 4 O at 1.96–2.02 Å
Tc ×4; neighbours 6 O at 1.98–2.07 Å, 1 Tc at 2.47 Å
Ni ×2; neighbours 6 O at 2.02–2.15 Å
Ni ×2; neighbours 4 O at 1.91–1.99 Å
O ×2; neighbours 2 Zn at 1.99–2.11 Å, 2 Tc at 2.07 Å
O ×2; neighbours 1 Zn at 2.02 Å, 2 Tc at 2.07 Å, 1 Ni at 2.11 Å
O ×2; neighbours 1 Ni at 1.95 Å, 2 Tc at 1.99 Å, 1 Zn at 2.28 Å
O ×2; neighbours 2 Ni at 1.99–2.15 Å, 2 Tc at 2.00 Å
O ×4; neighbours 2 Zn at 1.96–2.04 Å, 1 Tc at 1.98 Å, 1 Ni at 2.02 Å
O ×4; neighbours 2 Ni at 1.91–2.02 Å, 1 Tc at 1.98 Å, 1 Zn at 2.05 Å
Volume 74.6 Å³ per formula unit, formation energy -240 kcal/mol

---

NiTeO3
Space group Pnma (No. 62), 20 atoms in the conventional cell
Cell: a = 5.935 Å, b = 7.452 Å, c = 5.183 Å
Ni ×4; neighbours 6 O at 2.06–2.19 Å
Te ×4; neighbours 3 O at 1.90–1.93 Å
O ×4; neighbours 1 Te at 1.90 Å, 2 Ni at 2.06 Å
O ×8; neighbours 1 Te at 1.93 Å, 2 Ni at 2.09–2.19 Å
Volume 57.3 Å³ per formula unit, formation energy -138 kcal/mol

---

NiTeO4
Space group P2_1/c (No. 14), 12 atoms in the conventional cell
Cell: a = 5.509 Å, b = 4.621 Å, c = 5.528 Å, β = 113.17 °
Ni ×2; neighbours 6 O at 2.03–2.06 Å
Te ×2; neighbours 6 O at 1.85–1.96 Å
O ×4; neighbours 1 Te at 1.85 Å, 2 Ni at 2.03–2.06 Å
O ×4; neighbours 2 Te at 1.95 Å, 1 Ni at 2.06 Å
Volume 64.7 Å³ per formula unit, formation energy -167 kcal/mol

---

NiTeO4
Space group P2/m (No. 10), 6 atoms in the conventional cell
Cell: a = 4.738 Å, b = 3.044 Å, c = 5.285 Å, β = 110.45 °
Ni ×1; neighbours 6 O at 2.04–2.16 Å
Te ×1; neighbours 6 O at 1.87–2.00 Å
O ×2; neighbours 1 Te at 1.87 Å, 2 Ni at 2.04 Å
O ×2; neighbours 2 Te at 2.00 Å, 1 Ni at 2.16 Å
Volume 71.4 Å³ per formula unit, formation energy -146 kcal/mol

---

NiTe6O13
Space group R-3 (No. 148), 120 atoms in the conventional cell
Cell: a = 10.092 Å, c = 18.795 Å
Ni ×6; neighbours 6 O at 2.04–2.14 Å
Te ×18; neighbours 4 O at 1.85–2.16 Å
Te ×18; neighbours 4 O at 1.86–2.20 Å
O ×18; neighbours 2 Te at 1.94–2.16 Å, 1 Ni at 2.14 Å
O ×18; neighbours 1 Te at 1.86 Å, 1 Ni at 2.04 Å
O ×6; neighbours 3 Te at 2.12 Å
O ×18; neighbours 2 Te at 1.85–2.20 Å
O ×18; neighbours 2 Te at 1.92–2.01 Å
Volume 276.3 Å³ per formula unit, formation energy -531 kcal/mol
Same arrangement of atoms: ZnTe6O13, CoTe6O13, MnTe6O13, FeTe6O13

---

Ni5Te2O12
Space group C2 (No. 5), 38 atoms in the conventional cell
Cell: a = 5.011 Å, b = 8.881 Å, c = 9.762 Å, β = 103.41 °
Ni ×2; neighbours 6 O at 2.00–2.11 Å
Ni ×4; neighbours 6 O at 2.03–2.15 Å
Ni ×2; neighbours 6 O at 2.02–2.09 Å
Ni ×2; neighbours 6 O at 1.86–1.95 Å
Te ×2; neighbours 6 O at 1.90–1.95 Å
Te ×2; neighbours 6 O at 1.91–1.94 Å
O ×4; neighbours 2 Ni at 1.90–2.09 Å, 1 Te at 1.94 Å
O ×4; neighbours 1 Te at 1.94 Å, 3 Ni at 2.03–2.13 Å
O ×4; neighbours 1 Te at 1.90 Å, 2 Ni at 1.95–2.08 Å
O ×4; neighbours 1 Te at 1.91 Å, 3 Ni at 2.00–2.15 Å
O ×4; neighbours 2 Ni at 1.86–2.03 Å, 1 Te at 1.95 Å
O ×4; neighbours 1 Te at 1.91 Å, 3 Ni at 2.02–2.11 Å
Volume 211.3 Å³ per formula unit, formation energy -475 kcal/mol

---

NiTeO3
Space group P1 (No. 1), 20 atoms in the conventional cell
Cell: a = 5.464 Å, b = 5.784 Å, c = 8.065 Å, α = 90.72 °, β = 90.29 °, γ = 90.91 °
Ni ×1; neighbours 6 O at 2.00–2.17 Å
Ni ×1; neighbours 6 O at 2.01–2.18 Å
Ni ×1; neighbours 6 O at 2.01–2.19 Å
Ni ×1; neighbours 6 O at 1.99–2.22 Å
Te ×1; neighbours 3 O at 1.90–1.94 Å
Te ×1; neighbours 3 O at 1.89–1.94 Å
Te ×1; neighbours 3 O at 1.89–1.91 Å
Te ×1; neighbours 3 O at 1.89–1.91 Å
O ×1; neighbours 1 Te at 1.94 Å, 2 Ni at 2.02–2.17 Å
O ×1; neighbours 1 Te at 1.92 Å, 2 Ni at 2.01–2.22 Å
O ×1; neighbours 1 Te at 1.91 Å, 2 Ni at 2.01–2.17 Å
O ×1; neighbours 1 Te at 1.91 Å, 2 Ni at 2.06–2.12 Å
O ×1; neighbours 1 Te at 1.94 Å, 2 Ni at 2.01–2.13 Å
O ×1; neighbours 1 Te at 1.91 Å, 2 Ni at 2.03–2.13 Å
O ×1; neighbours 1 Te at 1.91 Å, 2 Ni at 2.02–2.18 Å
O ×1; neighbours 1 Te at 1.91 Å, 2 Ni at 2.08–2.10 Å
O ×1; neighbours 1 Te at 1.89 Å, 2 Ni at 2.00–2.17 Å
O ×1; neighbours 1 Te at 1.89 Å, 2 Ni at 2.02–2.19 Å
O ×1; neighbours 1 Te at 1.89 Å, 2 Ni at 2.06–2.09 Å
O ×1; neighbours 1 Te at 1.90 Å, 2 Ni at 1.99–2.16 Å
Volume 63.7 Å³ per formula unit, formation energy -134 kcal/mol

---

Ni3Te2O8
Space group Cmc2_1 (No. 36), 104 atoms in the conventional cell
Cell: a = 12.713 Å, b = 22.058 Å, c = 4.889 Å
Ni ×8; neighbours 6 O at 1.97–2.09 Å
Ni ×8; neighbours 6 O at 1.97–2.10 Å
Ni ×8; neighbours 6 O at 1.96–2.14 Å
Te ×4; neighbours 4 O at 1.79–1.84 Å
Te ×8; neighbours 3 O at 1.88 Å
Te ×4; neighbours 3 O at 1.87 Å
O ×4; neighbours 1 Te at 1.84 Å, 2 Ni at 2.14 Å
O ×8; neighbours 1 Te at 1.88 Å, 2 Ni at 2.09 Å
O ×8; neighbours 1 Te at 1.88 Å, 2 Ni at 2.01 Å
O ×8; neighbours 1 Te at 1.88 Å, 2 Ni at 2.03 Å
O ×8; neighbours 1 Te at 1.84 Å, 2 Ni at 2.04–2.07 Å
O ×4; neighbours 1 Te at 1.87 Å, 2 Ni at 1.97 Å
O ×8; neighbours 1 Te at 1.88 Å, 2 Ni at 1.96 Å
O ×4; neighbours 4 Ni at 2.00–2.04 Å
O ×8; neighbours 4 Ni at 1.97–2.08 Å
O ×4; neighbours 1 Te at 1.79 Å
Volume 171.4 Å³ per formula unit, formation energy -316 kcal/mol